Crystal structures (computed, ±1.2 kcal/mol per atom)

La5RuPb3
Space group P6_3/mcm (No. 193), 18 atoms in the conventional cell
Cell: a = 9.674 Å, c = 6.846 Å
La ×6 at 0.7619 0.0000 0.2500; neighbours 2 Ru at 2.87 Å, 5 Pb at 3.40–3.78 Å, 10 La at 3.99–4.14 Å
La ×4 at 0.3333 0.6667 0.5000; neighbours 6 Pb at 3.41 Å, 8 La at 3.42–4.14 Å
Ru ×2 at 0.0000 0.0000 0.5000; neighbours 6 La at 2.87 Å, 2 Ru at 3.42 Å
Pb ×6 at 0.4034 0.0000 0.2500; neighbours 9 La at 3.40–3.78 Å
Volume 277.4 Å³ per formula unit, formation energy -130 kcal/mol
Same arrangement of atoms: Zr5AlSn3, La5FeGe3, Zr5CuSb3, Zr5CoSb3

ZrTaCN
Space group R3m (No. 160), 12 atoms in the conventional cell
Cell: a = 3.187 Å, c = 15.710 Å
Zr ×3 at 0.0000 0.0000 0.7474; neighbours 3 C at 2.27 Å, 3 N at 2.32 Å
Ta ×3 at 0.3333 0.6667 0.9198; neighbours 3 C at 2.19 Å, 3 N at 2.25 Å
C ×3 at 0.0000 0.0000 0.9958; neighbours 3 Ta at 2.19 Å, 3 Zr at 2.27 Å
N ×3 at 0.6667 0.3333 0.8370; neighbours 3 Ta at 2.25 Å, 3 Zr at 2.32 Å
Volume 46.1 Å³ per formula unit, formation energy -113 kcal/mol
Same arrangement of atoms: PrThCN, ZrTiCN, TiTaCN, HfTaCN